# Crystal structures (calculated, from a machine-learned potential, ±0.05 eV per atom)

Ga2WSe
Space group Cm (No. 8), 8 atoms in the conventional cell
Cell: a = 8.774 Å, b = 3.271 Å, c = 5.944 Å, β = 126.71 °
Ga ×2 at 0.4401 0.0000 0.7464; neighbours 1 W at 2.62 Å, 1 Se at 2.64 Å, 1 Ga at 2.64 Å
Ga ×2 at 0.2837 0.0000 0.0116; neighbours 1 Ga at 2.64 Å, 3 Se at 2.66–2.82 Å, 2 W at 2.67 Å
W ×2 at 0.2096 0.5000 0.2894; neighbours 3 Se at 2.58–2.67 Å, 3 Ga at 2.62–2.67 Å
Se ×2 at 0.5665 0.5000 0.4527; neighbours 3 W at 2.58–2.67 Å, 4 Ga at 2.64–2.82 Å
Volume 68.4 Å³ per formula unit, formation energy 0.24 eV per formula unit

Ga2W3Se6
Space group P1 (No. 1), 22 atoms in the conventional cell
Cell: a = 3.251 Å, b = 3.254 Å, c = 49.799 Å, α = 90.26 °, β = 91.57 °, γ = 119.95 °
Ga ×1 at 0.0172 0.3304 0.1901; neighbours 3 Ga at 2.86–2.89 Å
Ga ×1 at 0.5713 0.4629 0.5087; neighbours 2 Se at 3.01 Å
Ga ×1 at 0.1436 0.5014 0.8281; neighbours 2 Se at 3.01 Å
Ga ×1 at 0.6668 0.6533 0.1466; neighbours 3 Ga at 2.86–2.89 Å
W ×1 at 0.4054 0.2648 0.2835; neighbours 6 Se at 2.52 Å
W ×1 at 0.9839 0.2805 0.6029; neighbours 6 Se at 2.52 Å
W ×1 at 0.5484 0.3319 0.9219; neighbours 6 Se at 2.52 Å
W ×1 at 0.2942 0.7180 0.0532; neighbours 6 Se at 2.52 Å
W ×1 at 0.1506 0.6458 0.4148; neighbours 6 Se at 2.52 Å
W ×1 at 0.7320 0.6652 0.7341; neighbours 6 Se at 2.52 Å
Se ×1 at 0.6070 0.3720 0.0194; neighbours 3 W at 2.52 Å
Se ×1 at 0.4634 0.2997 0.3809; neighbours 3 W at 2.52 Å
Se ×1 at 0.0448 0.3191 0.7003; neighbours 3 W at 2.52 Å
Se ×1 at 0.0926 0.6108 0.3174; neighbours 3 W at 2.52 Å
Se ×1 at 0.6711 0.6266 0.6367; neighbours 3 W at 2.52 Å
Se ×1 at 0.2355 0.6780 0.9557; neighbours 3 W at 2.52 Å
Se ×1 at 0.0513 0.5852 0.2496; neighbours 3 W at 2.52 Å
Se ×1 at 0.6301 0.6013 0.5690; neighbours 3 W at 2.52 Å, 1 Ga at 3.02 Å
Se ×1 at 0.1946 0.6527 0.8880; neighbours 3 W at 2.52 Å, 1 Ga at 3.01 Å
Se ×1 at 0.6483 0.3976 0.0871; neighbours 3 W at 2.52 Å
Se ×1 at 0.5044 0.3250 0.4486; neighbours 3 W at 2.52 Å, 1 Ga at 3.01 Å
Se ×1 at 0.0859 0.3444 0.7680; neighbours 3 W at 2.52 Å, 1 Ga at 3.02 Å
Volume 228.1 Å³ per formula unit, formation energy -4.60 eV per formula unit

GaSi3
Space group Cm (No. 8), 8 atoms in the conventional cell
Cell: a = 5.569 Å, b = 4.886 Å, c = 5.523 Å, β = 119.43 °
Ga ×2 at 0.5585 0.5000 0.9469; neighbours 5 Si at 2.49–2.70 Å
Si ×2 at 0.0925 0.5000 0.4542; neighbours 4 Si at 2.40–2.53 Å, 1 Ga at 2.68 Å
Si ×2 at 0.7191 0.5000 0.5594; neighbours 4 Si at 2.42–2.53 Å, 1 Ga at 2.70 Å
Si ×2 at 0.1300 0.5000 0.0395; neighbours 2 Si at 2.40–2.51 Å, 3 Ga at 2.49–2.68 Å
Volume 65.4 Å³ per formula unit, formation energy 1.30 eV per formula unit

Ga3Si
Space group P6_3/mmc (No. 194), 8 atoms in the conventional cell
Cell: a = 5.752 Å, c = 4.817 Å
Ga ×6 at 0.3379 0.1689 0.7500; neighbours 8 Ga at 2.84–2.94 Å, 4 Si at 2.88–2.91 Å
Si ×2 at 0.6667 0.3333 0.2500; neighbours 12 Ga at 2.88–2.91 Å
Volume 69.0 Å³ per formula unit, formation energy 0.92 eV per formula unit
Same arrangement of atoms: Sm3Ho, Pm3Eu, Pm3Nd, Fe3Sn